Crystal structures (calculated, ±0.03 eV/atom)

### MgMn6O11F
Space group P1 (No. 1), 19 atoms in the conventional cell
Cell: a = 5.559 Å, b = 5.758 Å, c = 7.366 Å, α = 106.23 °, β = 99.80 °, γ = 112.52 °
Mg ×1 at 0.9985 0.9796 0.5072; neighbours 5 O at 1.96–2.13 Å, 1 F at 2.00 Å
Mn ×1 at 0.6791 0.4515 0.1324; neighbours 5 O at 1.88–2.07 Å
Mn ×1 at 0.6351 0.0171 0.6844; neighbours 5 O at 1.78–2.00 Å, 1 F at 2.06 Å, 1 Mn at 2.75 Å
Mn ×1 at 0.3673 0.9948 0.3249; neighbours 6 O at 1.83–2.01 Å, 2 Mn at 2.75–2.79 Å
Mn ×1 at 0.3198 0.5544 0.8774; neighbours 5 O at 1.89–2.07 Å
Mn ×1 at 0.0248 0.4656 0.4789; neighbours 5 O at 1.87–2.20 Å
Mn ×1 at 0.0044 0.0122 0.0223; neighbours 5 O at 1.83–1.91 Å, 1 F at 2.03 Å, 1 Mn at 2.79 Å
O ×1 at 0.0416 0.6844 0.3277; neighbours 3 Mn at 1.89–2.01 Å, 1 Mg at 1.96 Å
O ×1 at 0.3586 0.7078 0.6795; neighbours 3 Mn at 1.84–1.91 Å
O ×1 at 0.5873 0.8518 0.4095; neighbours 2 Mn at 1.83–1.90 Å, 1 Mg at 2.03 Å
O ×1 at 0.2328 0.8440 0.0522; neighbours 3 Mn at 1.83–2.07 Å
O ×1 at 0.1103 0.1516 0.2952; neighbours 3 Mn at 1.83–2.20 Å, 1 Mg at 2.13 Å
O ×1 at 0.4176 0.1537 0.6063; neighbours 2 Mn at 1.78–1.94 Å, 1 Mg at 2.05 Å
O ×1 at 0.7709 0.1668 0.9590; neighbours 3 Mn at 1.85–2.07 Å
O ×1 at 0.3005 0.3121 0.0105; neighbours 3 Mn at 1.88–1.91 Å
O ×1 at 0.9732 0.3030 0.6725; neighbours 3 Mn at 1.92–2.00 Å, 1 Mg at 1.99 Å
O ×1 at 0.6537 0.2951 0.3283; neighbours 3 Mn at 1.84–1.90 Å
O ×1 at 0.7004 0.6975 0.0034; neighbours 3 Mn at 1.89 Å
F ×1 at 0.8992 0.8497 0.7210; neighbours 1 Mg at 2.00 Å, 2 Mn at 2.03–2.06 Å
Volume 198.7 Å³ per formula unit, formation energy -2.043 eV/atom

### ZnI2
Space group R-3m (No. 166), 9 atoms in the conventional cell
Cell: a = 4.020 Å, c = 20.187 Å
Zn ×3 at 0.0000 0.0000 0.0000; neighbours 6 I at 2.83 Å
I ×6 at 0.0000 0.0000 0.2534; neighbours 3 Zn at 2.83 Å
Volume 94.2 Å³ per formula unit, formation energy -0.656 eV/atom
Same arrangement of atoms: NbS2, Na2Cl, TaS2, CoCl2

### Li3Eu3Te2O12
Space group Ia-3d (No. 230), 160 atoms in the conventional cell
Cell: a = 12.366 Å
Li ×24 at 0.3750 0.0000 0.2500; neighbours 4 O at 1.89 Å
Eu ×24 at 0.6250 0.5000 0.7500; neighbours 8 O at 2.38–2.49 Å
Te ×16 at 0.0000 0.0000 0.0000; neighbours 6 O at 1.92 Å
O ×96 at 0.1059 0.1985 0.2770; neighbours 1 Li at 1.89 Å, 1 Te at 1.92 Å, 2 Eu at 2.38–2.49 Å
Volume 236.4 Å³ per formula unit, formation energy -2.475 eV/atom
Same arrangement of atoms: Cd3Sc2Ge3O12, Y3Sc3Ga2O12, Mn3Fe2Ge3O12, Mn3Al2Si3O12

* * *

Crystal structures (±5 kJ/mol per atom)

MgBi2
Space group C2/m (No. 12), 12 atoms in the conventional cell
Cell: a = 13.815 Å, b = 3.443 Å, c = 7.705 Å, β = 109.05 °
Mg ×4 at 0.7893 0.0000 0.3390; neighbours 6 Bi at 3.06–3.19 Å, 4 Mg at 3.44–3.47 Å
Bi ×4 at 0.6506 0.5000 0.0176; neighbours 3 Mg at 3.11 Å, 6 Bi at 3.33–3.69 Å
Bi ×4 at 0.5630 0.0000 0.3628; neighbours 3 Mg at 3.06–3.19 Å, 5 Bi at 3.15–3.69 Å
Volume 86.6 Å³ per formula unit, formation energy -14 kJ/mol

AgSO3F
Space group P2_1 (No. 4), 24 atoms in the conventional cell
Cell: a = 5.392 Å, b = 8.169 Å, c = 7.510 Å, β = 94.56 °
Ag ×2 at 0.7148 0.9842 0.6922; neighbours 5 O at 2.39–2.50 Å
Ag ×2 at 0.2860 0.0091 0.2772; neighbours 6 O at 2.46–2.62 Å
S ×2 at 0.2284 0.7681 0.8463; neighbours 3 O at 1.43–1.45 Å, 1 F at 1.58 Å
S ×2 at 0.1842 0.2458 0.6810; neighbours 3 O at 1.44 Å, 1 F at 1.56 Å
O ×2 at 0.2910 0.0994 0.6128; neighbours 1 S at 1.44 Å, 2 Ag at 2.50–2.62 Å
O ×2 at 0.7131 0.8981 0.3758; neighbours 1 S at 1.44 Å, 2 Ag at 2.48–2.53 Å
O ×2 at 0.9942 0.7482 0.7408; neighbours 1 S at 1.45 Å, 2 Ag at 2.46 Å
O ×2 at 0.4453 0.7521 0.7470; neighbours 1 S at 1.44 Å, 2 Ag at 2.44–2.47 Å
O ×2 at 0.9153 0.2439 0.6751; neighbours 1 S at 1.45 Å, 2 Ag at 2.39–2.46 Å
O ×2 at 0.2348 0.9004 0.9710; neighbours 1 S at 1.43 Å, 1 Ag at 2.46 Å
F ×2 at 0.2663 0.2419 0.8848; neighbours 1 S at 1.56 Å
F ×2 at 0.7589 0.1088 0.0347; neighbours 1 S at 1.58 Å
Volume 82.4 Å³ per formula unit, formation energy -793 kJ/mol

Ti2Ni21B6
Space group Fm-3m (No. 225), 116 atoms in the conventional cell
Cell: a = 10.436 Å
Ti ×8 at 0.7500 0.2500 0.7500; neighbours 16 Ni at 2.41–2.86 Å
Ni ×4 at 0.0000 0.5000 0.0000; neighbours 12 Ni at 2.51 Å
Ni ×32 at 0.8831 0.8831 0.1169; neighbours 3 B at 2.09 Å, 1 Ti at 2.41 Å, 9 Ni at 2.44–2.60 Å
Ni ×48 at 0.6699 0.1699 0.0000; neighbours 2 B at 2.06 Å, 10 Ni at 2.36–2.60 Å, 2 Ti at 2.86 Å
B ×24 at 0.0000 0.0000 0.2305; neighbours 8 Ni at 2.06–2.09 Å
Volume 284.1 Å³ per formula unit, formation energy -984 kJ/mol

Ba3SrCo2Cu4S4O4
Space group P4mm (No. 99), 18 atoms in the conventional cell
Cell: a = 4.024 Å, c = 18.537 Å
Ba ×1 at 0.5000 0.5000 0.5967; neighbours 4 O at 2.73 Å, 4 S at 3.24 Å
Ba ×1 at 0.5000 0.5000 0.3988; neighbours 4 O at 2.71 Å, 4 S at 3.26 Å
Ba ×1 at 0.0000 0.0000 0.9107; neighbours 4 O at 2.72 Å, 4 S at 3.25 Å
Sr ×1 at 0.0000 0.0000 0.0940; neighbours 4 O at 2.55 Å, 4 S at 3.15 Å
Co ×1 at 0.5000 0.5000 0.0159; neighbours 4 O at 2.02 Å, 1 S at 2.79 Å
Co ×1 at 0.0000 0.0000 0.4975; neighbours 4 O at 2.01 Å
Cu ×2 at 0.0000 0.5000 0.2405; neighbours 4 S at 2.41–2.44 Å
Cu ×2 at 0.5000 0.0000 0.7538; neighbours 4 S at 2.42 Å
S ×1 at 0.0000 0.0000 0.3124; neighbours 4 Cu at 2.41 Å, 4 Ba at 3.26 Å
S ×1 at 0.5000 0.5000 0.8260; neighbours 4 Cu at 2.42 Å, 4 Ba at 3.25 Å
S ×1 at 0.5000 0.5000 0.1663; neighbours 4 Cu at 2.44 Å, 1 Co at 2.79 Å, 4 Sr at 3.15 Å
S ×1 at 0.0000 0.0000 0.6804; neighbours 4 Cu at 2.43 Å, 4 Ba at 3.24 Å
O ×2 at 0.5000 0.0000 0.0094; neighbours 2 Co at 2.02 Å, 2 Sr at 2.55 Å, 2 Ba at 2.72 Å
O ×2 at 0.0000 0.5000 0.4970; neighbours 2 Co at 2.01 Å, 4 Ba at 2.71–2.73 Å
Volume 300.1 Å³ per formula unit, formation energy -2841 kJ/mol